Crystal structure (computed, ±0.03 eV/atom)

### Bi4Se3S3
Space group Pmc2_1 (No. 26), 20 atoms in the conventional cell
Cell: a = 4.029 Å, b = 11.315 Å, c = 11.456 Å
Bi ×2 at 0.5000 0.7078 0.6605
Bi ×2 at 0.0000 0.7908 0.3384
Bi ×2 at 0.0000 0.4216 0.5210
Bi ×2 at 0.5000 0.0879 0.4842
Se ×2 at 0.5000 0.9549 0.2757
Se ×2 at 0.0000 0.8836 0.5559
Se ×2 at 0.5000 0.6152 0.4433
S ×2 at 0.5000 0.3072 0.6263
S ×2 at 0.0000 0.1996 0.3779
S ×2 at 0.0000 0.5530 0.7167
Volume 261.1 Å³ per formula unit, formation energy -0.295 eV/atom